Relaxed crystal structures (computed, machine-learned potential, ±0.05 eV per atom)

Pm2RuNi
Space group Fm-3m (No. 225), 16 atoms in the conventional cell
Cell: a = 6.870 Å
Pm ×8 at 0.2500 0.2500 0.2500
Ni ×4 at 0.5000 0.0000 0.0000
Ru ×4 at 0.0000 0.0000 0.0000
Volume 81.1 Å³ per formula unit, formation energy -1.03 eV per formula unit
Same arrangement of atoms: Ac2IrZn

KCoH5P2O9
Space group Pna2_1 (No. 33), 72 atoms in the conventional cell
Cell: a = 15.405 Å, b = 6.445 Å, c = 7.757 Å
K ×4 at 0.0353 0.8829 0.7447
Co ×4 at 0.8058 0.9407 0.7501
P ×4 at 0.6369 0.1456 0.9347
P ×4 at 0.1367 0.3686 0.5567
H ×4 at 0.7288 0.6117 0.8563
H ×4 at 0.2291 0.8937 0.6487
H ×4 at 0.8990 0.2793 0.8551
H ×4 at 0.3968 0.2219 0.6541
H ×4 at 0.5126 0.9964 0.9932
O ×4 at 0.6129 0.2254 0.7463
O ×4 at 0.5760 0.9538 0.9679
O ×4 at 0.0776 0.5548 0.5308
O ×4 at 0.7152 0.6887 0.7506
O ×4 at 0.8968 0.1878 0.7542
O ×4 at 0.7288 0.0718 0.9398
O ×4 at 0.2318 0.4249 0.5604
O ×4 at 0.6133 0.3205 0.0529
O ×4 at 0.1149 0.1911 0.4374
Volume 192.5 Å³ per formula unit, formation energy -33.60 eV per formula unit

La3CI5
Space group P-1 (No. 2), 18 atoms in the conventional cell
Cell: a = 7.941 Å, b = 9.640 Å, c = 9.708 Å, α = 107.85 °, β = 97.49 °, γ = 105.43 °
La ×2 at 0.6136 0.8563 0.8111
La ×2 at 0.0267 0.7254 0.9202
La ×2 at 0.1071 0.0388 0.7703
C ×2 at 0.0893 0.0318 0.0425
I ×2 at 0.1760 0.7199 0.6294
I ×2 at 0.9077 0.6252 0.1861
I ×2 at 0.7323 0.9142 0.5283
I ×2 at 0.6377 0.5236 0.7173
I ×2 at 0.4529 0.8060 0.0936
Volume 331.7 Å³ per formula unit, formation energy -13.40 eV per formula unit


Relaxed crystal structures (±1.2 kcal/mol per atom)

Mg3BiSb
Space group P3m1 (No. 156), 5 atoms in the conventional cell
Cell: a = 4.582 Å, c = 7.258 Å
Mg ×1 at 0.0000 0.0000 0.0048; neighbours 3 Sb at 3.10 Å, 3 Bi at 3.12 Å
Mg ×1 at 0.3333 0.6667 0.3641; neighbours 3 Sb at 2.83 Å, 1 Bi at 3.00 Å, 3 Mg at 3.26 Å
Mg ×1 at 0.6667 0.3333 0.6275; neighbours 3 Bi at 2.86 Å, 1 Sb at 2.91 Å, 3 Mg at 3.26 Å
Bi ×1 at 0.3333 0.6667 0.7769; neighbours 7 Mg at 2.86–3.12 Å
Sb ×1 at 0.6667 0.3333 0.2268; neighbours 7 Mg at 2.83–3.10 Å
Volume 131.9 Å³ per formula unit, formation energy −48 kcal/mol

AgZnPO4
Space group P2_1/c (No. 14), 84 atoms in the conventional cell
Cell: a = 8.695 Å, b = 8.050 Å, c = 17.731 Å, β = 119.08 °
Zn ×4 at 0.1832 0.2862 0.2648; neighbours 4 O at 1.92–1.96 Å
Zn ×4 at 0.1525 0.7826 0.0874; neighbours 4 O at 1.94 Å
Zn ×4 at 0.5236 0.7924 0.4178; neighbours 4 O at 1.93–1.95 Å
Ag ×4 at 0.1406 0.9756 0.4079; neighbours 5 O at 2.36–2.51 Å
Ag ×4 at 0.2200 0.5064 0.4337; neighbours 4 O at 2.30–2.43 Å
Ag ×4 at 0.4916 0.9961 0.2407; neighbours 4 O at 2.46–2.75 Å
P ×4 at 0.1911 0.6838 0.2638; neighbours 4 O at 1.53 Å
P ×4 at 0.4778 0.6825 0.0774; neighbours 4 O at 1.53 Å
P ×4 at 0.1533 0.1757 0.0922; neighbours 4 O at 1.54 Å
O ×4 at 0.2754 0.1503 0.0530; neighbours 1 P at 1.54 Å, 1 Zn at 1.94 Å, 1 Ag at 2.30 Å
O ×4 at 0.2628 0.2607 0.1803; neighbours 1 P at 1.54 Å, 1 Zn at 1.94 Å, 2 Ag at 2.68–2.75 Å
O ×4 at 0.0066 0.7825 0.4678; neighbours 1 P at 1.54 Å, 1 Zn at 1.94 Å, 1 Ag at 2.47 Å
O ×4 at 0.0688 0.7682 0.2916; neighbours 1 P at 1.53 Å, 1 Zn at 1.92 Å, 1 Ag at 2.48 Å
O ×4 at 0.2492 0.5134 0.3090; neighbours 1 P at 1.54 Å, 1 Zn at 1.96 Å, 1 Ag at 2.35 Å
O ×4 at 0.4393 0.7184 0.4958; neighbours 1 P at 1.54 Å, 1 Zn at 1.95 Å, 1 Ag at 2.39 Å
O ×4 at 0.0889 0.0060 0.1052; neighbours 1 P at 1.54 Å, 1 Zn at 1.95 Å, 1 Ag at 2.43 Å
O ×4 at 0.6765 0.6547 0.1338; neighbours 1 P at 1.53 Å, 1 Zn at 1.93 Å, 1 Ag at 2.51 Å
O ×4 at 0.4053 0.7761 0.1292; neighbours 1 P at 1.54 Å, 1 Zn at 1.95 Å, 1 Ag at 2.48 Å
O ×4 at 0.3830 0.5142 0.0498; neighbours 1 P at 1.54 Å, 1 Zn at 1.93 Å, 1 Ag at 2.37 Å
O ×4 at 0.3598 0.7878 0.2940; neighbours 1 P at 1.54 Å, 1 Zn at 1.95 Å, 1 Ag at 2.46 Å
O ×4 at 0.1000 0.6582 0.1659; neighbours 1 P at 1.53 Å, 1 Zn at 1.94 Å, 1 Ag at 2.36 Å
Volume 90.4 Å³ per formula unit, formation energy −312 kcal/mol